# Relaxed crystal structures (computed, machine-learned potential, ±0.7 kcal/mol per atom)

Pb2BP2O9
Space group P2_1/c (No. 14), 56 atoms in the conventional cell
Cell: a = 5.429 Å, b = 17.265 Å, c = 9.719 Å, β = 121.86 °
B ×4; neighbours 3 O at 1.36–1.39 Å
P ×4; neighbours 4 O at 1.51–1.62 Å
P ×4; neighbours 4 O at 1.50–1.60 Å
Pb ×4; neighbours 7 O at 2.46–3.03 Å
Pb ×4; neighbours 7 O at 2.42–2.86 Å
O ×4; neighbours 1 P at 1.51 Å, 2 Pb at 2.42–2.53 Å
O ×4; neighbours 1 P at 1.50 Å, 1 Pb at 3.03 Å
O ×4; neighbours 1 B at 1.37 Å, 1 P at 1.62 Å
O ×4; neighbours 1 P at 1.55 Å, 3 Pb at 2.48–2.78 Å
O ×4; neighbours 1 P at 1.53 Å, 3 Pb at 2.50–2.86 Å
O ×4; neighbours 1 P at 1.53 Å, 2 Pb at 2.46–2.65 Å
O ×4; neighbours 1 B at 1.36 Å, 1 Pb at 2.72 Å
O ×4; neighbours 1 B at 1.39 Å, 1 P at 1.60 Å
O ×4; neighbours 1 P at 1.51 Å, 2 Pb at 2.46–2.59 Å
Volume 193.4 Å³ per formula unit, formation energy -648 kcal/mol

Cs2NaVF6
Space group R-3m (No. 166), 60 atoms in the conventional cell
Cell: a = 6.210 Å, c = 30.241 Å
Cs ×6; neighbours 12 F at 3.09–3.32 Å
Cs ×6; neighbours 12 F at 3.11–3.18 Å
Na ×6; neighbours 6 F at 2.23–2.34 Å
V ×3; neighbours 6 F at 1.94 Å
V ×3; neighbours 6 F at 1.94 Å
F ×18; neighbours 1 V at 1.94 Å, 1 Na at 2.23 Å, 4 Cs at 3.14–3.32 Å
F ×18; neighbours 1 V at 1.94 Å, 1 Na at 2.34 Å, 4 Cs at 3.09–3.11 Å
Volume 168.3 Å³ per formula unit, formation energy -734 kcal/mol
Same arrangement of atoms: Cs2NaGaF6, Cs2NaAlF6, Cs2NaCrF6, Rb2LiFeF6

Mg2CrIn3S8
Space group R-3m (No. 166), 42 atoms in the conventional cell
Cell: a = 7.491 Å, c = 18.204 Å
Mg ×6; neighbours 4 S at 2.41–2.46 Å
Cr ×3; neighbours 6 S at 2.45 Å
In ×9; neighbours 6 S at 2.57–2.60 Å
S ×18; neighbours 1 Cr at 2.45 Å, 1 Mg at 2.46 Å, 2 In at 2.60 Å
S ×6; neighbours 1 Mg at 2.41 Å, 3 In at 2.57 Å
Volume 294.9 Å³ per formula unit, formation energy -342 kcal/mol
Same arrangement of atoms: Cu2NiTi3S8, Mg2Co3MnS8, Mg2LuMo3S8, Mg2Dy3MoS8

Sr2MgRu3O10
Space group P1 (No. 1), 16 atoms in the conventional cell
Cell: a = 5.656 Å, b = 5.676 Å, c = 6.662 Å, α = 78.94 °, β = 88.98 °, γ = 73.28 °
Sr ×1; neighbours 7 O at 2.49–2.57 Å
Sr ×1; neighbours 8 O at 2.37–3.32 Å
Mg ×1; neighbours 4 O at 1.88–2.04 Å
Ru ×1; neighbours 6 O at 1.94–2.03 Å, 1 Ru at 2.54 Å
Ru ×1; neighbours 6 O at 1.91–2.07 Å, 1 Ru at 2.54 Å
Ru ×1; neighbours 6 O at 1.88–2.02 Å
O ×1; neighbours 2 Ru at 1.93 Å, 2 Sr at 2.51–3.32 Å
O ×1; neighbours 2 Ru at 1.97–2.00 Å, 1 Mg at 2.04 Å, 1 Sr at 2.62 Å
O ×1; neighbours 2 Ru at 1.97–2.00 Å, 2 Sr at 2.47–2.53 Å
O ×1; neighbours 2 Ru at 2.00–2.03 Å, 2 Sr at 2.55–2.61 Å
O ×1; neighbours 1 Ru at 1.94 Å, 1 Mg at 1.97 Å, 2 Sr at 2.51–2.57 Å
O ×1; neighbours 1 Mg at 1.96 Å, 2 Ru at 2.02–2.07 Å, 1 Sr at 2.43 Å
O ×1; neighbours 2 Ru at 1.91–1.93 Å, 1 Sr at 2.57 Å
O ×1; neighbours 2 Ru at 1.88–1.95 Å, 1 Sr at 2.50 Å
O ×1; neighbours 2 Ru at 1.92–1.98 Å, 1 Sr at 2.46 Å
O ×1; neighbours 1 Mg at 1.88 Å, 1 Ru at 1.99 Å, 2 Sr at 2.37–2.49 Å
Volume 200.9 Å³ per formula unit, formation energy -645 kcal/mol

LiMg14GaO16
Space group Pmmm (No. 47), 32 atoms in the conventional cell
Cell: a = 4.173 Å, b = 8.353 Å, c = 8.366 Å
Li ×1; neighbours 6 O at 2.09–2.26 Å
Mg ×1; neighbours 6 O at 2.05–2.12 Å
Mg ×1; neighbours 6 O at 2.06–2.15 Å
Mg ×2; neighbours 6 O at 2.01–2.17 Å
Mg ×2; neighbours 6 O at 2.07–2.11 Å
Mg ×2; neighbours 6 O at 2.04–2.13 Å
Mg ×2; neighbours 6 O at 2.08–2.10 Å
Mg ×4; neighbours 6 O at 2.04–2.14 Å
Ga ×1; neighbours 6 O at 1.92–2.09 Å
O ×2; neighbours 5 Mg at 2.04–2.09 Å, 1 Li at 2.13 Å
O ×2; neighbours 1 Ga at 2.03 Å, 5 Mg at 2.09–2.15 Å
O ×4; neighbours 6 Mg at 2.08–2.11 Å
O ×1; neighbours 4 Mg at 2.01–2.04 Å, 2 Li at 2.09 Å
O ×1; neighbours 2 Ga at 2.09 Å, 4 Mg at 2.10–2.17 Å
O ×1; neighbours 6 Mg at 2.07–2.13 Å
O ×1; neighbours 6 Mg at 2.08–2.11 Å
O ×2; neighbours 1 Ga at 1.92 Å, 4 Mg at 2.09 Å, 1 Li at 2.26 Å
O ×2; neighbours 6 Mg at 2.06–2.12 Å
Volume 291.6 Å³ per formula unit, formation energy -2225 kcal/mol

Zn3Mn2Si4O14
Space group C2/c (No. 15), 92 atoms in the conventional cell
Cell: a = 16.412 Å, b = 7.636 Å, c = 9.762 Å, β = 123.09 °
Mn ×4; neighbours 6 O at 1.88–2.24 Å
Mn ×4; neighbours 6 O at 1.87–2.33 Å
Zn ×8; neighbours 4 O at 1.97–2.09 Å
Zn ×4; neighbours 4 O at 2.01–2.03 Å
Si ×8; neighbours 4 O at 1.61 Å
Si ×8; neighbours 4 O at 1.62–1.65 Å
O ×8; neighbours 1 Si at 1.65 Å, 2 Zn at 2.03–2.09 Å, 1 Mn at 2.33 Å
O ×8; neighbours 2 Mn at 1.87 Å, 1 Zn at 1.97 Å
O ×8; neighbours 1 Si at 1.62 Å, 1 Mn at 1.99 Å, 1 Zn at 2.01 Å
O ×8; neighbours 1 Si at 1.61 Å, 2 Mn at 1.92–2.24 Å
O ×8; neighbours 2 Si at 1.62 Å
O ×8; neighbours 2 Si at 1.62 Å
O ×8; neighbours 1 Si at 1.61 Å, 2 Zn at 2.00–2.07 Å
Volume 256.2 Å³ per formula unit, formation energy -1341 kcal/mol